Crystal structures (computed, machine-learned potential, ±0.03 eV per atom)

### Mg3Cr2Si3O12
Space group Ia-3d (No. 230), 160 atoms in the conventional cell
Cell: a = 11.555 Å
Mg ×24 at 0.8750 0.5000 0.2500; neighbours 8 O at 2.22–2.32 Å
Cr ×16 at 0.0000 0.0000 0.0000; neighbours 6 O at 1.96 Å
Si ×24 at 0.5000 0.7500 0.3750; neighbours 4 O at 1.63 Å
O ×96 at 0.0932 0.1957 0.2837; neighbours 1 Si at 1.63 Å, 1 Cr at 1.96 Å, 2 Mg at 2.22–2.32 Å
Volume 192.9 Å³ per formula unit, formation energy -59.30 eV per formula unit
Same arrangement of atoms: Li3Co2Ge3O12, Na3Li3In2F12, Li3Nd3Te2O12, Zn3Cu2Ge3O12

### CuLa2Se2O
Space group P-1 (No. 2), 6 atoms in the conventional cell
Cell: a = 3.797 Å, b = 5.802 Å, c = 6.238 Å, α = 73.83 °, β = 86.09 °, γ = 73.44 °
La ×2 at 0.8742 0.7573 0.3000; neighbours 2 O at 2.39–2.60 Å, 5 Se at 3.05–3.30 Å
Cu ×1 at 0.5000 0.5000 0.0000; neighbours 4 Se at 2.38–2.85 Å
Se ×2 at 0.8074 0.7964 0.7969; neighbours 2 Cu at 2.38–2.85 Å, 5 La at 3.05–3.30 Å
O ×1 at 0.5000 0.5000 0.5000; neighbours 4 La at 2.39–2.60 Å
Volume 126.5 Å³ per formula unit, formation energy -11.39 eV per formula unit

### B36O5
Space group P-1 (No. 2), 82 atoms in the conventional cell
Cell: a = 7.363 Å, b = 7.365 Å, c = 11.526 Å, α = 73.40 °, β = 87.44 °, γ = 88.02 °
B ×2 at 0.0621 0.3865 0.6259; neighbours 1 O at 1.48 Å, 5 B at 1.74–1.81 Å
B ×2 at 0.8329 0.3307 0.6685; neighbours 6 B at 1.68–1.80 Å
B ×2 at 0.8349 0.7847 0.4438; neighbours 6 B at 1.69–1.81 Å
B ×2 at 0.7176 0.7144 0.7146; neighbours 5 B at 1.78–1.84 Å
B ×2 at 0.5669 0.5394 0.8025; neighbours 1 O at 1.46 Å, 5 B at 1.76–1.80 Å
B ×2 at 0.5652 0.8892 0.6276; neighbours 1 O at 1.46 Å, 5 B at 1.74–1.80 Å
B ×2 at 0.3361 0.6113 0.7793; neighbours 6 B at 1.69–1.81 Å
B ×2 at 0.5037 0.7790 0.7800; neighbours 6 B at 1.67–1.82 Å
B ×2 at 0.2012 0.5392 0.0411; neighbours 1 O at 1.46 Å, 5 B at 1.75–1.80 Å
B ×2 at 0.0700 0.3593 0.1417; neighbours 5 B at 1.77–1.83 Å
B ×2 at 0.3353 0.8325 0.6685; neighbours 6 B at 1.68–1.81 Å
B ×2 at 0.0597 0.7218 0.9588; neighbours 1 O at 1.46 Å, 5 B at 1.75–1.80 Å
B ×2 at 0.8343 0.4421 0.1145; neighbours 6 B at 1.69–1.83 Å
B ×2 at 0.0007 0.6083 0.1144; neighbours 6 B at 1.69–1.83 Å
B ×2 at 0.3242 0.2759 0.4429; neighbours 6 B at 1.69–1.84 Å
B ×2 at 0.0012 0.7253 0.2207; neighbours 6 B at 1.69–1.81 Å
B ×2 at 0.6983 0.3752 0.3739; neighbours 1 O at 1.48 Å, 5 B at 1.74–1.81 Å
B ×2 at 0.8320 0.6671 0.0015; neighbours 6 B at 1.68–1.83 Å
B ×2 at 0.2019 0.2037 0.7083; neighbours 1 O at 1.48 Å, 5 B at 1.74–1.81 Å
B ×2 at 0.0590 0.0322 0.8026; neighbours 1 O at 1.46 Å, 5 B at 1.76–1.80 Å
B ×2 at 0.6754 0.5015 0.6677; neighbours 6 B at 1.68–1.84 Å
B ×2 at 0.5572 0.5561 0.2918; neighbours 1 O at 1.48 Å, 5 B at 1.74–1.81 Å
B ×2 at 0.4940 0.4447 0.4447; neighbours 6 B at 1.70–1.81 Å
B ×2 at 0.8305 0.1066 0.7799; neighbours 6 B at 1.67–1.82 Å
B ×2 at 0.7022 0.0413 0.0412; neighbours 1 O at 1.47 Å, 5 B at 1.74–1.80 Å
B ×2 at 0.5611 0.8715 0.1349; neighbours 1 O at 1.47 Å, 5 B at 1.74–1.80 Å
B ×2 at 0.4427 0.7954 0.5329; neighbours 1 O at 1.48 Å, 5 B at 1.74–1.81 Å
B ×2 at 0.5620 0.2227 0.9588; neighbours 1 O at 1.47 Å, 5 B at 1.74–1.80 Å
B ×2 at 0.3327 0.9458 0.1107; neighbours 6 B at 1.67–1.80 Å
B ×2 at 0.4988 0.1120 0.1108; neighbours 6 B at 1.67–1.80 Å
B ×2 at 0.2042 0.8785 0.3727; neighbours 1 O at 1.47 Å, 5 B at 1.75–1.80 Å
B ×2 at 0.0633 0.7076 0.4670; neighbours 1 O at 1.48 Å, 5 B at 1.74–1.80 Å
B ×2 at 0.3324 0.1680 0.9992; neighbours 6 B at 1.68–1.80 Å
B ×2 at 0.1645 0.9907 0.6684; neighbours 6 B at 1.68–1.84 Å
B ×2 at 0.0722 0.0744 0.2855; neighbours 5 B at 1.78–1.84 Å
B ×2 at 0.0022 0.9527 0.4420; neighbours 6 B at 1.67–1.83 Å
O ×2 at 0.6214 0.4197 0.9210; neighbours 3 B at 1.46 Å
O ×2 at 0.8772 0.4144 0.4140; neighbours 3 B at 1.48 Å
O ×2 at 0.1194 0.9182 0.9212; neighbours 3 B at 1.46 Å
O ×2 at 0.6188 0.7542 0.2538; neighbours 3 B at 1.47 Å
O ×2 at 0.3821 0.9126 0.4139; neighbours 3 B at 1.46 Å
Volume 299.1 Å³ per formula unit, formation energy -26.55 eV per formula unit